## Relaxed crystal structures (calculated, ±4 kJ/mol per atom)

Ba2PbCeO6
Space group R-3 (No. 148), 30 atoms in the conventional cell
Cell: a = 6.126 Å, c = 14.826 Å
Ba ×6 at 0.3333 0.6667 0.9157
Ce ×3 at 0.3333 0.6667 0.1667
Pb ×3 at 0.0000 0.0000 0.0000
O ×18 at 0.9948 0.5510 0.2506
Volume 160.6 Å³ per formula unit, formation energy -2669 kJ/mol
Same arrangement of atoms: Ba2LaRuO6, Ba2NdSbO6, Ba2LaTaO6, CoLa2GaO6

---

Ba2CePrO6
Space group Fm-3m (No. 225), 40 atoms in the conventional cell
Cell: a = 8.808 Å
Ba ×8 at 0.7500 0.7500 0.7500
Ce ×4 at 0.0000 0.0000 0.5000
Pr ×4 at 0.0000 0.0000 0.0000
O ×24 at 0.7509 0.0000 0.0000
Volume 170.8 Å³ per formula unit, formation energy -3210 kJ/mol
Same arrangement of atoms: Ba2YNbO6, Rb2HgScBr6, Cs2LiSmCl6, Cs2KCeF6

---

Ba2CePtO6
Space group Fm-3m (No. 225), 40 atoms in the conventional cell
Cell: a = 8.386 Å
Ba ×8 at 0.7500 0.2500 0.2500
Ce ×4 at 0.5000 0.0000 0.0000
Pt ×4 at 0.5000 0.0000 0.5000
O ×24 at 0.5000 0.0000 0.2607
Volume 147.4 Å³ per formula unit, formation energy -2599 kJ/mol
Same arrangement of atoms: K2NaScI6, Rb2KAlCl6, Rb2ScAuI6, K2NaTaCl6

---

Ba2CePuO6
Space group Fm-3m (No. 225), 40 atoms in the conventional cell
Cell: a = 8.800 Å
Ba ×8 at 0.2500 0.2500 0.2500
Ce ×4 at 0.5000 0.5000 0.5000
Pu ×4 at 0.0000 0.0000 0.0000
O ×24 at 0.2487 0.5000 0.5000
Volume 170.4 Å³ per formula unit, formation energy -3306 kJ/mol
Same arrangement of atoms: Cs2YAuBr6, Ba2MnMoO6, Cs2InAuBr6, Ba2InNbO6